## Mixtures of solids and their lowest-energy products at 0 K (computed)

3 SiSe2 + 4 Pr → 3 Si + 2 Pr2Se3   -402 ± 11 kcal/mol
HgF2 + HoF3: no products of lower energy found
BeS + Tc: no products of lower energy found
3 SnI2 + 2 Sc → 3 Sn + 2 ScI3   -132 ± 5 kcal/mol
NaF + AuF3 → NaAuF4   -23 ± 1 kcal/mol
SbBr3 + Pm → Sb + PmBr3   -130 ± 2 kcal/mol
EuS + Tl: no products of lower energy found
SmF3 + CrF3: no products of lower energy found

---

3 SiSe2 + 4 Ce → 3 Si + 2 Ce2Se3   -17.79 ± 0.5 eV
AuCl3 + 3 MoCl4 → Au + 3 MoCl5   -0.20 ± 0.4 eV
CrCl3 + TaCl5: no products of lower energy found
LiF + FeF2: no products of lower energy found
As2O5 + RuO2: no products of lower energy found
CaF2 + ScF3: no products of lower energy found
NiSe + Cd → Ni + CdSe   -0.69 ± 0.12 eV
3 PbS2 + 4 Tb → 3 Pb + 2 Tb2S3   -21.20 ± 0.4 eV

---

## Reactions of solids, 0 K

3 SrSe + 2 GaI3 ⟶ 3 SrI2 + Ga2Se3
Formation energies (kcal/mol): SrSe -110; GaI3 -54; SrI2 -136; Ga2Se3 -86.
ΔE = 3×(-136) + 1×(-86) − 3×(-110) − 2×(-54) = -56 ± 10 kcal/mol

3 BeI2 + Al2Se3 ⟶ 3 BeSe + 2 AlI3
Formation energies (kcal/mol): BeI2 -50.20; Al2Se3 -121.53; BeSe -48.57; AlI3 -72.39.
ΔE = 3×(-48.57) + 2×(-72.39) − 3×(-50.20) − 1×(-121.53) ≈ -18 ± 10 kcal/mol

3 NaI + LaN ⟶ Na3N + LaI3
Formation energies (kcal/mol): NaI -69.3; LaN -65.1; Na3N 18.9; LaI3 -160.9.
ΔE = 1×(18.9) + 1×(-160.9) − 3×(-69.3) − 1×(-65.1) ≈ 131 ± 6 kcal/mol

---

2 SrSe + ZrF4 ⟶ 2 SrF2 + ZrSe2   -16 ± 6 kcal/mol
Ag2O + CaI2 ⟶ 2 AgI + CaO   -45 ± 2 kcal/mol
Rb2Se + CaBr2 ⟶ 2 RbBr + CaSe   -45 ± 4 kcal/mol
6 RbBr + Lu2S3 ⟶ 3 Rb2S + 2 LuBr3   208 ± 9 kcal/mol

---

## Mixtures of solids and their lowest-energy products at 0 K

4 SrSe + 3 SnSe2 ⟶ SnSe + Sr4Sn2Se9   -1 ± 12 kcal/mol
MnF4 + TbF3 ⟶ MnF3 + TbF4   -5 ± 1.5 kcal/mol

---

## Reactions of solids, 0 K

SrSe + CdO ⟶ SrO + CdSe
Formation energies (kJ/mol): SrSe -459; CdO -257; SrO -593; CdSe -145.
ΔE = 1×(-593) + 1×(-145) − 1×(-459) − 1×(-257) = -22 ± 12 kJ/mol

Li2Se + BaS ⟶ Li2S + BaSe
Formation energies (kJ/mol): Li2Se -421; BaS -473; Li2S -447; BaSe -462.
ΔE = 1×(-447) + 1×(-462) − 1×(-421) − 1×(-473) = -15 ± 14 kJ/mol

---

3 SrSe + 2 NdCl3 ⟶ 3 SrCl2 + Nd2Se3
Formation energies (kJ/mol): SrSe -459.49; NdCl3 -1037.63; SrCl2 -837.44; Nd2Se3 -1063.93.
ΔE = 3×(-837.44) + 1×(-1063.93) − 3×(-459.49) − 2×(-1037.63) ≈ -123 ± 40 kJ/mol

3 CaSe + 2 GaCl3 ⟶ 3 CaCl2 + Ga2Se3
Formation energies (kJ/mol): CaSe -446.6; GaCl3 -522.1; CaCl2 -800.9; Ga2Se3 -358.1.
ΔE = 3×(-800.9) + 1×(-358.1) − 3×(-446.6) − 2×(-522.1) ≈ -377 ± 40 kJ/mol

Rb2Se + 2 CsF ⟶ 2 RbF + Cs2Se
Formation energies (kJ/mol): Rb2Se -361.6; CsF -555.3; RbF -557.6; Cs2Se -373.9.
ΔE = 2×(-557.6) + 1×(-373.9) − 1×(-361.6) − 2×(-555.3) ≈ -17 ± 20 kJ/mol

Mg3N2 + Sc2Te3 ⟶ 3 MgTe + 2 ScN
Formation energies (kJ/mol): Mg3N2 -437.5; Sc2Te3 -690.5; MgTe -207.5; ScN -412.1.
ΔE = 3×(-207.5) + 2×(-412.1) − 1×(-437.5) − 1×(-690.5) ≈ -319 ± 30 kJ/mol

---

## Relaxed crystal structures (±5 kJ/mol per atom)

Sr2SeS
Space group R-3m (No. 166), 12 atoms in the conventional cell
Cell: a = 4.316 Å, c = 21.166 Å
Sr ×6 at 0.6667 0.3333 0.0860; neighbours 3 S at 3.02 Å, 3 Se at 3.09 Å
Se ×3 at 0.6667 0.3333 0.3333; neighbours 6 Sr at 3.09 Å
S ×3 at 0.3333 0.6667 0.1667; neighbours 6 Sr at 3.02 Å
Volume 113.8 Å³ per formula unit, formation energy -937 kJ/mol

LaNiGa
Space group P2_1/c (No. 14), 12 atoms in the conventional cell
Cell: a = 6.037 Å, b = 6.312 Å, c = 7.739 Å, β = 123.24 °
La ×4 at 0.7174 0.8547 0.9161; neighbours 6 Ni at 2.76–3.86 Å, 7 Ga at 3.21–3.44 Å, 6 La at 3.44–4.09 Å
Ga ×4 at 0.2438 0.8664 0.4240; neighbours 3 Ni at 2.37–2.43 Å, 7 La at 3.21–3.44 Å
Ni ×4 at 0.8642 0.0926 0.3203; neighbours 3 Ga at 2.37–2.43 Å, 1 Ni at 2.61 Å, 6 La at 2.76–3.86 Å
Volume 61.7 Å³ per formula unit, formation energy -174 kJ/mol